Polymorphs of Zr5Se8 (computed, ±8 kJ/mol)

A) R-3m, 309.4 Å³ per formula unit, energy above the lowest 68.5 kJ/mol
   Zr: 6 Se at 2.67–2.72 Å
   Se: 3 to 6 Zr at 2.67–2.72 Å

B) Cm, 298.5 Å³ per formula unit, energy above the lowest 0.0 kJ/mol
   Zr: 6 Se at 2.57–2.80 Å
   Se: 3 to 5 Zr at 2.57–2.80 Å

* * *

Polymorphs of Zr5Ti7O24 (±20 kJ/mol)

a) Pc, 379.6 Å³ per formula unit, relative energy 0.0 kJ/mol; a = 5.291 Å, b = 14.343 Å, c = 11.312 Å, β = 117.8 °
   Zr: 8 O at 1.98–2.99 Å
   Ti: 6 O at 1.82–2.17 Å
   O: 0 to 3 Ti at 1.82–2.17 Å, 0 to 3 Zr at 1.98–2.99 Å
b) P2, 387.8 Å³ per formula unit, relative energy 61.5 kJ/mol; a = 4.790 Å, b = 5.432 Å, c = 14.918 Å, β = 92.6 °
   Zr: 6 to 8 O at 2.01–2.91 Å
   Ti: 6 O at 1.85–2.22 Å
   O: 1 to 3 Ti at 1.85–2.22 Å, 1 to 2 Zr at 2.01–2.91 Å

* * *

Polymorphs of ZrAs (±7 meV/atom)

A) Fm-3m, 39.7 Å³ per formula unit, energy above the lowest 58 meV/atom
   Zr: 6 As at 2.71 Å, 12 Zr at 3.83 Å
   As: 6 Zr at 2.71 Å

B) P6_3/mmc, 40.1 Å³ per formula unit, energy above the lowest 0 meV/atom
   Zr: 6 As at 2.66–2.78 Å, 10 Zr at 3.42–3.80 Å
   As: 6 Zr at 2.66 Å
   As: 6 Zr at 2.78 Å

* * *

Polymorphs of ZrAu2Al (±3 kJ/mol)

A) Fm-3m, 70.6 Å³ per formula unit, relative energy 0.0 kJ/mol; a = 6.561 Å
   Zr (0.500, 0.500, 0.500): 8 Au at 2.84 Å, 6 Al at 3.28 Å
   Al (0.000, 0.000, 0.000): 8 Au at 2.84 Å, 6 Zr at 3.28 Å
   Au (0.750, 0.750, 0.750): 4 Zr at 2.84 Å, 4 Al at 2.84 Å, 6 Au at 3.28 Å

B) P4/mmm, 69.1 Å³ per formula unit, relative energy 20.1 kJ/mol; a = 3.131 Å, c = 7.051 Å
   Zr (0.500, 0.500, 0.500): 8 Au at 2.98 Å, 4 Zr at 3.13 Å, 2 Al at 3.53 Å
   Al (0.500, 0.500, 0.000): 8 Au at 2.69 Å, 2 Zr at 3.53 Å
   Au (0.000, 0.000, 0.782): 4 Al at 2.69 Å, 4 Zr at 2.98 Å, 5 Au at 3.07–3.13 Å